## Crystal structure (calculated, ±1.2 kcal/mol per atom)

### ScH3C3O6
Space group R-3c (No. 167), 78 atoms in the conventional cell
Cell: a = 10.486 Å, c = 8.981 Å
Sc ×6 at 0.3333 0.6667 0.6667; neighbours 6 O at 2.08 Å
H ×18 at 0.6667 0.0096 0.5833; neighbours 1 C at 1.09 Å
C ×18 at 0.3333 0.4470 0.9167; neighbours 1 H at 1.09 Å, 2 O at 1.25 Å
O ×36 at 0.3147 0.4923 0.7938; neighbours 1 C at 1.25 Å, 1 Sc at 2.08 Å
Volume 142.5 Å³ per formula unit, formation energy -466 kcal/mol